## Mixtures of solids and their lowest-energy products at 0 K (calculated)

Pm2S3 + Pu → 2 PmS + PuS
Formation energies (kcal/mol): Pm2S3 -272.2; Pu 0.0; PmS -110.5; PuS -98.9.
ΔE = 2×(-110.5) + 1×(-98.9) − 1×(-272.2) − 1×(0.0) ≈ -48 ± 12 kcal/mol

CaSe + Rb: no products of lower energy found

WSe2 + CdSe: no products of lower energy found

ReF7 + HgF2: no products of lower energy found

NaF + Sn: no products of lower energy found

InBr3 + NaBr: no products of lower energy found


PtO2 + 2 Be = Pt + 2 BeO   -10.94 ± 0.1 eV
GdN + ErN: no products of lower energy found
Li2S + Tb: no products of lower energy found


YN + Li3N: no products of lower energy found
Rb2Te + Hf: no products of lower energy found
LaBr3 + BeBr2: no products of lower energy found